Relaxed crystal structures (calculated, ±6 kJ/mol per atom)

ThZr2H7
Space group Fd-3m (No. 227), 80 atoms in the conventional cell, origin choice 2
Cell: a = 9.251 Å
Th ×8 at 0.1250 0.6250 0.6250
Zr ×16 at 0.7500 0.7500 0.5000
H ×48 at 0.8750 0.1278 0.3750
H ×8 at 0.8750 0.8750 0.3750
Volume 99.0 Å³ per formula unit, formation energy -472 kJ/mol

TiH2
Space group Fm-3m (No. 225), 12 atoms in the conventional cell
Cell: a = 4.396 Å
Ti ×4 at 0.0000 0.0000 0.5000
H ×8 at 0.7500 0.7500 0.7500
Volume 21.2 Å³ per formula unit, formation energy -144 kJ/mol

TiH2
Space group I4/mmm (No. 139), 6 atoms in the conventional cell
Cell: a = 3.116 Å, c = 4.377 Å
Ti ×2 at 0.5000 0.5000 0.5000
H ×4 at 0.5000 0.0000 0.2500
Volume 21.2 Å³ per formula unit, formation energy -144 kJ/mol

Ti2H3
Space group P4_2/mcm (No. 132), 10 atoms in the conventional cell
Cell: a = 4.328 Å, c = 4.394 Å
Ti ×4 at 0.2391 0.7609 0.0000
H ×4 at 0.0000 0.5000 0.7500
H ×2 at 0.5000 0.5000 0.7500
Volume 41.2 Å³ per formula unit, formation energy -216 kJ/mol

Ti2H
Space group Pn-3m (No. 224), 6 atoms in the conventional cell, origin choice 2
Cell: a = 4.231 Å
Ti ×4 at 0.0000 0.5000 0.0000
H ×2 at 0.7500 0.7500 0.7500
Volume 37.9 Å³ per formula unit, formation energy -62 kJ/mol

TiH2
Space group P4/nmm (No. 129), 6 atoms in the conventional cell, origin choice 2
Cell: a = 2.913 Å, c = 4.824 Å
Ti ×2 at 0.2500 0.2500 0.2638
H ×2 at 0.2500 0.7500 0.0000
H ×2 at 0.7500 0.7500 0.3458
Volume 20.5 Å³ per formula unit, formation energy -113 kJ/mol

Ti4H3
Space group P-42m (No. 111), 7 atoms in the conventional cell
Cell: a = 4.205 Å, c = 4.403 Å
Ti ×4 at 0.7553 0.7553 0.7604
H ×1 at 0.5000 0.5000 0.5000
H ×1 at 0.5000 0.5000 0.0000
H ×1 at 0.0000 0.0000 0.5000
Volume 77.8 Å³ per formula unit, formation energy -196 kJ/mol

Tl3H
Space group P1 (No. 1), 4 atoms in the conventional cell
Cell: a = 3.358 Å, b = 5.055 Å, c = 5.721 Å, α = 70.71 °, β = 81.29 °, γ = 87.46 °
Tl ×1 at 0.8448 0.3824 0.7960
Tl ×1 at 0.1945 0.6201 0.1830
Tl ×1 at 0.5085 0.9984 0.4976
H ×1 at 0.9522 0.9991 0.0234
Volume 90.6 Å³ per formula unit, formation energy 103 kJ/mol